ZAg2Cd (Fm-3m), Z = La, Ce, Pr, Nd, Pm and Sm (computed, ±5 kJ/mol per atom)

compound: LaAg2Cd, CeAg2Cd, PrAg2Cd, NdAg2Cd, PmAg2Cd, SmAg2Cd
a (Å): 7.143, 7.092, 7.054, 7.025, 6.994, 6.979
volume per formula unit (Å³): 91.1, 89.2, 87.7, 86.7, 85.5, 85.0
Z–Ag distance (Å): 3.09, 3.07, 3.05, 3.04, 3.03, 3.02
energy of formation (kJ/mol): -97, -95, -102, -102, -105, -104


CeG2Ge2 (I4/mmm), G = Fe, Co, Ni and Cu

compound: CeFe2Ge2, CeCo2Ge2, CeNi2Ge2, CeCu2Ge2
a (Å): 4.078, 4.032, 4.125, 4.135
c (Å): 10.110, 10.176, 9.787, 10.132
volume per formula unit (Å³): 84.1, 82.7, 83.3, 86.6
G–Ge distance (Å): 2.36, 2.35, 2.37, 2.44
formation energy (kJ/mol): -261, -339, -386, -309


CeX2Ge2 (I4/mmm), X = Ni, Pd and Pt (±0.05 eV per atom)

compound,a (Å),c (Å),X–Ge distance (Å),energy of formation (eV per formula unit)
CeNi2Ge2,4.125,9.787,2.37,-4.00
CePd2Ge2,4.251,10.122,2.50,-4.68
CePt2Ge2,4.285,10.071,2.50,-4.52


GAg2Si2 (I4/mmm), G = La, Ce, Pr, Nd, Sm, Eu, Gd, Tb, Dy and Yb (±1.2 kcal/mol per atom)

LaAg2Si2: a 4.274 Å; c 10.570 Å; volume per formula unit 96.5 Å³; formation energy -53 kcal/mol. CeAg2Si2: a 4.222 Å; c 10.608 Å; volume per formula unit 94.6 Å³; formation energy -53 kcal/mol. PrAg2Si2: a 4.207 Å; c 10.612 Å; volume per formula unit 93.9 Å³; formation energy -53 kcal/mol. NdAg2Si2: a 4.190 Å; c 10.615 Å; volume per formula unit 93.2 Å³; formation energy -52 kcal/mol. SmAg2Si2: a 4.164 Å; c 10.627 Å; volume per formula unit 92.1 Å³; formation energy -49 kcal/mol. EuAg2Si2: a 4.286 Å; c 10.483 Å; volume per formula unit 96.3 Å³; formation energy -35 kcal/mol. GdAg2Si2: a 4.136 Å; c 10.646 Å; volume per formula unit 91.1 Å³; formation energy -47 kcal/mol. TbAg2Si2: a 4.117 Å; c 10.665 Å; volume per formula unit 90.4 Å³; formation energy -46 kcal/mol. DyAg2Si2: a 4.109 Å; c 10.673 Å; volume per formula unit 90.1 Å³; formation energy -45 kcal/mol. YbAg2Si2: a 4.162 Å; c 10.592 Å; volume per formula unit 91.7 Å³; formation energy -32 kcal/mol.